Ta iodides (computed, ±3 kJ/mol per atom of the compound)

compound  I per Ta  formation energy per Ta (kJ/mol)  formation energy per I (kJ/mol)
Ta3I7     2.33      -180                              -77
TaI4      4.00      -249                              -62
TaI5      5.00      -293                              -59

2 Ta3I7 + 5 I2 -> 6 TaI4: -415 ± 60 kJ/mol, or -42 per I

* * *

Ta nitrides (±1.2 kcal/mol per atom of the compound)

compound  N per Ta  formation energy per Ta (kcal/mol)  formation energy per N (kcal/mol)
Ta2N      0.50      -34                                 -69
TaN       1.00      -58                                 -58
Ta5N6     1.20      -61                                 -51
Ta2N3     1.50      -64                                 -43
Ta3N5     1.67      -65                                 -39